## Relaxed crystal structures (calculated, ±5 kJ/mol per atom)

MgSO9
Space group P1 (No. 1), 11 atoms in the conventional cell
Cell: a = 4.304 Å, b = 6.012 Å, c = 6.282 Å, α = 102.46 °, β = 96.05 °, γ = 90.91 °
Mg ×1 at 0.2214 0.0255 0.2595; neighbours 6 O at 2.00–2.21 Å
S ×1 at 0.3823 0.5764 0.3752; neighbours 4 O at 1.41–1.76 Å
O ×1 at 0.7112 0.5977 0.4145; neighbours 1 S at 1.41 Å
O ×1 at 0.2335 0.6808 0.2068; neighbours 1 S at 1.44 Å, 1 Mg at 2.03 Å
O ×1 at 0.2413 0.3614 0.3856; neighbours 1 S at 1.44 Å, 1 Mg at 2.00 Å
O ×1 at 0.6854 0.4670 0.8675; neighbours 1 O at 1.21 Å
O ×1 at 0.5622 0.0409 0.0582; neighbours 1 O at 1.35 Å, 1 Mg at 2.05 Å
O ×1 at 0.2713 0.7512 0.6148; neighbours 1 O at 1.30 Å, 1 S at 1.76 Å
O ×1 at 0.8954 0.3446 0.8128; neighbours 1 O at 1.21 Å
O ×1 at 0.7319 0.0287 0.2478; neighbours 1 O at 1.35 Å, 2 Mg at 2.10–2.21 Å
O ×1 at 0.2307 0.9592 0.5907; neighbours 1 O at 1.30 Å, 1 Mg at 2.20 Å
Volume 157.7 Å³ per formula unit, formation energy -945 kJ/mol

---

Pr5Ga3
Space group I4/mcm (No. 140), 32 atoms in the conventional cell
Cell: a = 12.085 Å, c = 5.836 Å
Pr ×16 at 0.2191 0.0878 0.0000; neighbours 6 Ga at 3.14–3.38 Å, 11 Pr at 3.30–4.94 Å
Pr ×4 at 0.5000 0.0000 0.7500; neighbours 10 Pr at 2.92–3.84 Å, 4 Ga at 3.09 Å
Ga ×8 at 0.6594 0.1594 0.0000; neighbours 10 Pr at 3.09–3.38 Å
Ga ×4 at 0.0000 0.0000 0.7500; neighbours 2 Ga at 2.92 Å, 8 Pr at 3.20 Å
Volume 213.1 Å³ per formula unit, formation energy -410 kJ/mol

---

FeH4PO6
Space group Pbca (No. 61), 96 atoms in the conventional cell
Cell: a = 8.670 Å, b = 9.834 Å, c = 10.098 Å
Fe ×8 at 0.6514 0.8285 0.1323; neighbours 6 O at 1.95–2.10 Å
P ×8 at 0.5310 0.1446 0.1486; neighbours 4 O at 1.53 Å
H ×8 at 0.6590 0.4175 0.3243; neighbours 1 O at 0.98 Å
H ×8 at 0.8648 0.9315 0.9705; neighbours 1 O at 0.97 Å
H ×8 at 0.7973 0.3238 0.3796; neighbours 1 O at 0.98 Å
H ×8 at 0.8027 0.0424 0.0698; neighbours 1 O at 0.98 Å
O ×8 at 0.5054 0.7037 0.2147; neighbours 1 P at 1.53 Å, 1 Fe at 1.95 Å
O ×8 at 0.5136 0.9893 0.1474; neighbours 1 P at 1.53 Å, 1 Fe at 1.99 Å
O ×8 at 0.8019 0.6780 0.1100; neighbours 1 P at 1.54 Å, 1 Fe at 1.99 Å
O ×8 at 0.5830 0.7932 0.9515; neighbours 1 P at 1.54 Å, 1 Fe at 1.95 Å
O ×8 at 0.7674 0.3907 0.3123; neighbours 2 H at 0.98 Å, 1 Fe at 2.04 Å
O ×8 at 0.8353 0.9469 0.0616; neighbours 2 H at 0.97–0.98 Å, 1 Fe at 2.10 Å
Volume 107.6 Å³ per formula unit, formation energy -1955 kJ/mol

---

Lu2Rh3Al9
Space group Cmcm (No. 63), 56 atoms in the conventional cell
Cell: a = 12.835 Å, b = 7.509 Å, c = 9.330 Å
Lu ×8 at 0.1612 0.8341 0.2500; neighbours 11 Al at 2.99–3.10 Å, 6 Rh at 3.36–3.43 Å, 3 Lu at 4.14–4.39 Å
Al ×4 at 0.0000 0.1278 0.2500; neighbours 2 Rh at 2.52 Å, 6 Al at 2.72–2.75 Å, 2 Lu at 3.02 Å
Al ×16 at 0.3320 0.6679 0.0754; neighbours 3 Rh at 2.51–2.59 Å, 5 Al at 2.72–2.89 Å, 3 Lu at 2.99–3.04 Å
Al ×8 at 0.0000 0.3325 0.5530; neighbours 3 Rh at 2.55–2.59 Å, 5 Al at 2.70–2.83 Å, 2 Lu at 3.04 Å
Al ×8 at 0.8936 0.4460 0.2500; neighbours 2 Rh at 2.51 Å, 6 Al at 2.73–2.83 Å, 2 Lu at 3.00–3.10 Å
Rh ×8 at 0.1725 0.5000 0.0000; neighbours 8 Al at 2.51–2.59 Å, 4 Lu at 3.40–3.43 Å
Rh ×4 at 0.0000 0.0000 0.0000; neighbours 8 Al at 2.52–2.59 Å, 4 Lu at 3.36 Å
Volume 224.8 Å³ per formula unit, formation energy -1138 kJ/mol

---

DyPd2Cd
Space group Fm-3m (No. 225), 16 atoms in the conventional cell
Cell: a = 6.672 Å
Dy ×4 at 0.0000 0.0000 0.0000; neighbours 8 Pd at 2.89 Å, 6 Cd at 3.34 Å, 12 Dy at 4.72 Å
Cd ×4 at 0.5000 0.5000 0.5000; neighbours 8 Pd at 2.89 Å, 6 Dy at 3.34 Å
Pd ×8 at 0.7500 0.7500 0.2500; neighbours 4 Dy at 2.89 Å, 4 Cd at 2.89 Å, 6 Pd at 3.34 Å
Volume 74.2 Å³ per formula unit, formation energy -305 kJ/mol

---

MgCr4O6
Space group P2_1/m (No. 11), 22 atoms in the conventional cell
Cell: a = 3.021 Å, b = 14.783 Å, c = 5.091 Å, β = 93.83 °
Mg ×2 at 0.4512 0.2500 0.3858; neighbours 4 O at 1.98–2.02 Å
Cr ×4 at 0.4215 0.9590 0.7294; neighbours 5 O at 1.97–2.24 Å
Cr ×4 at 0.9846 0.3641 0.8418; neighbours 6 O at 1.97–2.16 Å
O ×2 at 0.0000 0.5000 0.0000; neighbours 6 Cr at 2.03–2.24 Å
O ×4 at 0.5181 0.1593 0.0939; neighbours 3 Cr at 1.97–2.02 Å, 1 Mg at 2.02 Å
O ×4 at 0.4545 0.0912 0.6190; neighbours 4 Cr at 1.98–2.04 Å
O ×2 at 0.9742 0.2500 0.6425; neighbours 2 Cr at 1.97 Å, 2 Mg at 1.98–2.01 Å
Volume 113.4 Å³ per formula unit, formation energy -2345 kJ/mol